# Crystal structure (computed, from a machine-learned potential, ±0.03 eV per atom)

### Ho4CrS7
Space group P1 (No. 1), 12 atoms in the conventional cell
Cell: a = 3.781 Å, b = 6.445 Å, c = 11.321 Å, α = 105.59 °, β = 90.71 °, γ = 105.73 °
Ho ×1 at 0.3207 0.6280 0.2180
Ho ×1 at 0.6961 0.3931 0.8050
Ho ×1 at 0.0075 0.0126 0.0071
Ho ×1 at 0.8664 0.7638 0.5657
Cr ×1 at 0.1123 0.2233 0.4245
S ×1 at 0.2465 0.4986 0.6357
S ×1 at 0.7570 0.4552 0.3517
S ×1 at 0.6678 0.3370 0.0532
S ×1 at 0.3477 0.6906 0.9472
S ×1 at 0.9666 0.9411 0.2262
S ×1 at 0.0453 0.0766 0.7838
S ×1 at 0.4661 0.9802 0.4821
Volume 254.7 Å³ per formula unit, formation energy -25.16 eV per formula unit